Crystal structure (calculated, from a machine-learned potential, ±0.03 eV per atom)

### SrCuDy2O5
Space group Pnma (No. 62), 36 atoms in the conventional cell
Cell: a = 12.007 Å, b = 5.601 Å, c = 7.058 Å
Sr ×4 at 0.5869 0.7500 0.0851; neighbours 11 O at 2.46–3.29 Å
Dy ×4 at 0.5731 0.2500 0.3953; neighbours 7 O at 2.25–2.36 Å
Dy ×4 at 0.7122 0.7500 0.6172; neighbours 7 O at 2.31–2.33 Å
Cu ×4 at 0.6621 0.2500 0.7841; neighbours 5 O at 1.96–2.19 Å
O ×4 at 0.0958 0.2500 0.4262; neighbours 1 Cu at 2.19 Å, 2 Dy at 2.29–2.32 Å, 3 Sr at 2.46–2.80 Å
O ×8 at 0.7768 0.0067 0.8509; neighbours 1 Cu at 1.99 Å, 3 Dy at 2.32 Å, 2 Sr at 2.84–3.16 Å
O ×8 at 0.5658 0.4917 0.6687; neighbours 1 Cu at 1.96 Å, 3 Dy at 2.25–2.36 Å, 2 Sr at 2.87–3.29 Å
Volume 118.7 Å³ per formula unit, formation energy -27.31 eV per formula unit